## Relaxed crystal structures (calculated, ±1.2 kcal/mol per atom)

### Cs2BrCl6F
Space group Fm-3m (No. 225), 40 atoms in the conventional cell
Cell: a = 10.105 Å
Cs ×8 at 0.7500 0.7500 0.2500
Br ×4 at 0.0000 0.0000 0.0000
Cl ×24 at 0.7591 0.5000 0.5000
F ×4 at 0.5000 0.5000 0.5000
Volume 258.0 Å³ per formula unit, formation energy -205 kcal/mol

### Nb6Ni16Si7
Space group Fm-3m (No. 225), 116 atoms in the conventional cell
Cell: a = 11.198 Å
Nb ×24 at 0.5000 0.0000 0.2972
Si ×4 at 0.0000 0.0000 0.5000
Si ×24 at 0.7500 0.0000 0.2500
Ni ×32 at 0.3318 0.3318 0.1682
Ni ×32 at 0.8833 0.1167 0.3833
Volume 351.1 Å³ per formula unit, formation energy -401 kcal/mol
Same arrangement of atoms: Ti6Ni16Ge7, Sc6Ni16Ge7, Hf6Fe16Si7, Ti6Co16Si7

### DyGaGe2O7
Space group P2_1/c (No. 14), 44 atoms in the conventional cell
Cell: a = 7.113 Å, b = 6.533 Å, c = 12.661 Å, β = 117.79 °
Dy ×4 at 0.7611 0.3538 0.5269
Ga ×4 at 0.7898 0.4003 0.2694
Ge ×4 at 0.7818 0.6580 0.0405
Ge ×4 at 0.7002 0.9119 0.2760
O ×4 at 0.5733 0.3780 0.3120
O ×4 at 0.5869 0.8290 0.0199
O ×4 at 0.2158 0.6117 0.2817
O ×4 at 0.7425 0.0005 0.4192
O ×4 at 0.7893 0.4473 0.1254
O ×4 at 0.9878 0.8394 0.0749
O ×4 at 0.8515 0.6894 0.3134
Volume 130.1 Å³ per formula unit, formation energy -644 kcal/mol

### TiNi
Space group P2_1/m (No. 11), 4 atoms in the conventional cell
Cell: a = 2.919 Å, b = 4.044 Å, c = 4.723 Å, β = 100.60 °
Ti ×2 at 0.6036 0.7500 0.7841
Ni ×2 at 0.9449 0.7500 0.3287
Volume 27.4 Å³ per formula unit, formation energy -17 kcal/mol

### CsMo2P3O13
Space group P1 (No. 1), 38 atoms in the conventional cell
Cell: a = 6.321 Å, b = 9.650 Å, c = 9.923 Å, α = 83.06 °, β = 82.95 °, γ = 71.92 °
Cs ×1 at 0.5102 0.0074 0.4939
Cs ×1 at 0.4855 0.5803 0.9492
Mo ×1 at 0.8533 0.6362 0.2492
Mo ×1 at 0.1468 0.3631 0.7518
Mo ×1 at 0.1455 0.0883 0.1813
Mo ×1 at 0.8540 0.9114 0.8184
P ×1 at 0.6981 0.9987 0.1344
P ×1 at 0.3018 0.9997 0.8649
P ×1 at 0.2985 0.7195 0.3216
P ×1 at 0.7012 0.2811 0.6804
P ×1 at 0.0128 0.3048 0.4469
P ×1 at 0.9857 0.6954 0.5539
O ×1 at 0.8566 0.0377 0.2170
O ×1 at 0.1460 0.9565 0.7832
O ×1 at 0.1580 0.6717 0.2324
O ×1 at 0.8395 0.3324 0.7681
O ×1 at 0.7347 0.1194 0.7000
O ×1 at 0.2655 0.8810 0.3051
O ×1 at 0.5399 0.6254 0.3018
O ×1 at 0.4596 0.3756 0.6987
O ×1 at 0.4620 0.0936 0.1802
O ×1 at 0.5381 0.9031 0.8189
O ×1 at 0.7700 0.3205 0.5237
O ×1 at 0.2292 0.6759 0.4778
O ×1 at 0.7120 0.8379 0.1696
O ×1 at 0.2867 0.1597 0.8279
O ×1 at 0.8276 0.7179 0.4453
O ×1 at 0.1694 0.2826 0.5567
O ×1 at 0.8854 0.5533 0.1078
O ×1 at 0.1198 0.4439 0.8940
O ×1 at 0.7524 0.0298 0.9811
O ×1 at 0.2505 0.9666 0.0181
O ×1 at 0.9258 0.8316 0.6304
O ×1 at 0.0748 0.1700 0.3689
O ×1 at 0.9950 0.4429 0.3564
O ×1 at 0.0008 0.5596 0.6485
O ×1 at 0.0371 0.2464 0.0930
O ×1 at 0.9600 0.7503 0.9043
Volume 284.4 Å³ per formula unit, formation energy -1028 kcal/mol

### CsB9O14
Space group P222_1 (No. 17), 96 atoms in the conventional cell
Cell: a = 8.693 Å, b = 8.815 Å, c = 15.596 Å
Cs ×2 at 0.0043 0.0000 0.5000
Cs ×2 at 0.5000 0.5440 0.2500
B ×4 at 0.1084 0.4554 0.1225
B ×4 at 0.6427 0.6547 0.5655
B ×4 at 0.1582 0.3685 0.3761
B ×4 at 0.3175 0.9733 0.1745
B ×4 at 0.5821 0.8300 0.4569
B ×4 at 0.9106 0.6350 0.1426
B ×4 at 0.2251 0.1594 0.2733
B ×4 at 0.6224 0.2893 0.0322
B ×4 at 0.1925 0.8919 0.3013
O ×4 at 0.7358 0.5602 0.6089
O ×4 at 0.5707 0.8002 0.0355
O ×4 at 0.0074 0.3421 0.1144
O ×4 at 0.9350 0.3991 0.6443
O ×4 at 0.2288 0.7047 0.5497
O ×4 at 0.2961 0.1214 0.1963
O ×4 at 0.4881 0.6366 0.5806
O ×4 at 0.7834 0.3038 0.2045
O ×4 at 0.6919 0.2440 0.4960
O ×4 at 0.1688 0.9588 0.6769
O ×4 at 0.7191 0.8571 0.2699
O ×4 at 0.8022 0.4693 0.8710
O ×4 at 0.6242 0.9454 0.4038
O ×4 at 0.1214 0.2121 0.6508
Volume 298.8 Å³ per formula unit, formation energy -1489 kcal/mol

### BaSr2I6
Space group C2/c (No. 15), 36 atoms in the conventional cell
Cell: a = 8.914 Å, b = 15.105 Å, c = 11.637 Å, β = 94.41 °
Ba ×4 at 0.5000 0.5233 0.2500
Sr ×8 at 0.5550 0.8479 0.5571
I ×8 at 0.6543 0.9501 0.1348
I ×8 at 0.2567 0.1886 0.1945
I ×8 at 0.6030 0.6315 0.5344
Volume 390.5 Å³ per formula unit, formation energy -409 kcal/mol

### K2MgLa2Ti3O10
Space group Imm2 (No. 44), 36 atoms in the conventional cell
Cell: a = 3.894 Å, b = 33.996 Å, c = 4.090 Å
K ×4 at 0.0000 0.7131 0.4961
La ×4 at 0.0000 0.5979 0.4980
Mg ×2 at 0.5000 0.0000 0.5047
Ti ×4 at 0.0000 0.8431 0.4964
Ti ×2 at 0.0000 0.0000 0.0057
O ×4 at 0.5000 0.7080 0.9961
O ×4 at 0.0000 0.6333 0.9971
O ×4 at 0.5000 0.6442 0.4965
O ×4 at 0.5000 0.5581 0.5091
O ×2 at 0.5000 0.5000 0.0066
O ×2 at 0.0000 0.5000 0.5047
Volume 270.7 Å³ per formula unit, formation energy -1231 kcal/mol